## Relaxed crystal structures (computed, from a machine-learned potential, ±3 kJ/mol per atom)

XeIrSbF12
Space group Cc (No. 9), 60 atoms in the conventional cell
Cell: a = 5.825 Å, b = 20.908 Å, c = 7.879 Å, β = 90.02 °
Sb ×4; neighbours 6 F at 1.86–2.04 Å
Ir ×4; neighbours 6 F at 1.84–2.00 Å
Xe ×4; neighbours 2 F at 1.89–2.25 Å
F ×4; neighbours 1 Sb at 1.86 Å
F ×4; neighbours 1 Sb at 1.86 Å
F ×4; neighbours 1 Sb at 1.86 Å
F ×4; neighbours 1 Sb at 1.86 Å
F ×4; neighbours 1 Sb at 1.86 Å
F ×4; neighbours 1 Ir at 2.00 Å, 1 Sb at 2.04 Å
F ×4; neighbours 1 Ir at 1.85 Å
F ×4; neighbours 1 Ir at 1.84 Å
F ×4; neighbours 1 Ir at 1.84 Å
F ×4; neighbours 1 Ir at 1.85 Å
F ×4; neighbours 1 Ir at 1.96 Å, 1 Xe at 2.25 Å
F ×4; neighbours 1 Xe at 1.89 Å
Volume 239.9 Å³ per formula unit, formation energy -2343 kJ/mol

KF3
Space group P2_12_12_1 (No. 19), 32 atoms in the conventional cell
Cell: a = 6.873 Å, b = 7.092 Å, c = 10.129 Å
K ×4; neighbours 12 F at 2.62–3.13 Å
K ×4; neighbours 11 F at 2.68–3.25 Å
F ×4; neighbours 4 K at 2.69–3.25 Å
F ×4; neighbours 4 K at 2.68–2.80 Å
F ×4; neighbours 4 K at 2.81–3.13 Å
F ×4; neighbours 3 K at 2.62–2.69 Å
F ×4; neighbours 4 K at 2.68–2.93 Å
F ×4; neighbours 4 K at 2.74–2.82 Å
Volume 61.7 Å³ per formula unit, formation energy -515 kJ/mol

KF3
Space group P2_1 (No. 4), 32 atoms in the conventional cell
Cell: a = 7.031 Å, b = 7.895 Å, c = 8.986 Å, β = 90.18 °
K ×2; neighbours 11 F at 2.68–3.05 Å
K ×2; neighbours 10 F at 2.67–2.79 Å
K ×2; neighbours 11 F at 2.64–3.02 Å
K ×2; neighbours 9 F at 2.60–2.91 Å
F ×2; neighbours 3 K at 2.65–3.05 Å
F ×2; neighbours 3 K at 2.73–2.77 Å
F ×2; neighbours 4 K at 2.60–2.77 Å
F ×2; neighbours 4 K at 2.69–2.79 Å
F ×2; neighbours 3 K at 2.68–2.82 Å
F ×2; neighbours 3 K at 2.74–2.87 Å
F ×2; neighbours 3 K at 2.68–3.02 Å
F ×2; neighbours 3 K at 2.64–2.98 Å
F ×2; neighbours 4 K at 2.82–3.03 Å
F ×2; neighbours 3 K at 2.67–2.74 Å
F ×2; neighbours 4 K at 2.64–2.70 Å
F ×2; neighbours 4 K at 2.69–2.94 Å
Volume 62.4 Å³ per formula unit, formation energy -552 kJ/mol

KF5
Space group P-1 (No. 2), 12 atoms in the conventional cell
Cell: a = 4.852 Å, b = 5.687 Å, c = 7.627 Å, α = 85.46 °, β = 72.85 °, γ = 89.70 °
K ×2; neighbours 12 F at 2.61–3.12 Å
F ×2; neighbours 1 K at 2.97 Å
F ×2; neighbours 3 K at 2.72–2.83 Å
F ×2; neighbours 1 K at 3.12 Å
F ×2; neighbours 3 K at 2.73–2.82 Å
F ×2; neighbours 4 K at 2.61–3.04 Å
Volume 100.2 Å³ per formula unit, formation energy -470 kJ/mol